Relaxed crystal structure (computed, ±0.03 eV per atom)

Li6Cu2C4SO16
Space group P-1 (No. 2), 58 atoms in the conventional cell
Cell: a = 9.162 Å, b = 9.166 Å, c = 9.192 Å, α = 119.45 °, β = 91.21 °, γ = 118.76 °
Li ×2 at 0.4093 0.7516 0.6700; neighbours 6 O at 2.03–2.27 Å
Li ×2 at 0.8205 0.7219 0.6122; neighbours 5 O at 1.93–2.30 Å
Li ×2 at 0.8662 0.1950 0.0992; neighbours 5 O at 2.05–2.20 Å
Li ×2 at 0.3878 0.2988 0.6904; neighbours 5 O at 1.94–2.48 Å
Li ×2 at 0.1470 0.2435 0.9166; neighbours 5 O at 1.94–2.37 Å
Li ×2 at 0.5937 0.2251 0.9034; neighbours 5 O at 1.97–2.25 Å
Cu ×1 at 0.0000 0.5000 0.5000; neighbours 6 O at 1.97–2.39 Å
Cu ×1 at 0.0000 0.0000 0.5000; neighbours 6 O at 1.95–2.31 Å
Cu ×1 at 0.5000 0.0000 0.5000; neighbours 6 O at 1.97–2.44 Å
Cu ×1 at 0.0000 0.5000 0.0000; neighbours 6 O at 1.95–2.40 Å
C ×2 at 0.2101 0.9331 0.6726; neighbours 3 O at 1.26–1.30 Å
C ×2 at 0.8129 0.5397 0.2509; neighbours 3 O at 1.27–1.31 Å
C ×2 at 0.2257 0.5643 0.2860; neighbours 3 O at 1.28 Å
C ×2 at 0.2270 0.9597 0.2897; neighbours 3 O at 1.26–1.30 Å
S ×2 at 0.3670 0.2447 0.1225; neighbours 4 O at 1.47 Å
O ×2 at 0.3763 0.3019 0.3045; neighbours 1 S at 1.47 Å, 2 Li at 1.93–2.27 Å
O ×2 at 0.4748 0.1613 0.0678; neighbours 1 S at 1.48 Å, 2 Li at 2.03–2.18 Å
O ×2 at 0.1826 0.0893 0.9990; neighbours 1 S at 1.48 Å, 2 Li at 2.04–2.09 Å
O ×2 at 0.4326 0.4217 0.1158; neighbours 1 S at 1.47 Å, 2 Li at 1.94–2.37 Å
O ×2 at 0.2021 0.7846 0.6661; neighbours 1 C at 1.30 Å, 1 Cu at 1.97 Å, 2 Li at 2.06–2.20 Å
O ×2 at 0.0637 0.9133 0.6316; neighbours 1 C at 1.28 Å, 1 Cu at 1.95 Å, 1 Li at 2.00 Å
O ×2 at 0.7821 0.5171 0.3751; neighbours 1 C at 1.27 Å, 2 Li at 1.93–2.03 Å, 1 Cu at 2.39 Å
O ×2 at 0.3588 0.0908 0.7197; neighbours 1 C at 1.26 Å, 2 Li at 1.95–2.06 Å, 1 Cu at 2.44 Å
O ×2 at 0.1048 0.4277 0.3017; neighbours 1 C at 1.29 Å, 1 Cu at 2.04 Å, 2 Li at 2.06–2.22 Å
O ×2 at 0.3699 0.7133 0.4168; neighbours 1 C at 1.28 Å, 1 Cu at 1.97 Å, 2 Li at 2.17–2.48 Å
O ×2 at 0.8122 0.6756 0.2459; neighbours 1 C at 1.27 Å, 2 Li at 1.94–2.02 Å, 1 Cu at 2.31 Å
O ×2 at 0.8445 0.4188 0.1259; neighbours 1 C at 1.31 Å, 1 Cu at 1.95 Å, 2 Li at 2.05–2.22 Å
O ×2 at 0.2155 0.0729 0.4376; neighbours 1 C at 1.29 Å, 1 Cu at 1.96 Å, 2 Li at 2.04–2.30 Å
O ×2 at 0.2040 0.5475 0.1392; neighbours 1 C at 1.28 Å, 1 Cu at 1.97 Å, 2 Li at 2.25–2.27 Å
O ×2 at 0.3693 0.9609 0.2947; neighbours 1 C at 1.30 Å, 2 Li at 1.97–2.27 Å, 1 Cu at 1.99 Å
O ×2 at 0.8941 0.1499 0.8572; neighbours 1 C at 1.26 Å, 2 Li at 1.99–2.10 Å, 1 Cu at 2.40 Å
Volume 277.3 Å³ per formula unit, formation energy -52.21 eV per formula unit